## Relaxed crystal structures (calculated, ±0.05 eV/atom)

Sr2Ca2Co3FeO12
Space group P1 (No. 1), 40 atoms in the conventional cell
Cell: a = 7.546 Å, b = 7.586 Å, c = 7.601 Å, α = 90.02 °, β = 90.09 °, γ = 90.34 °
Sr ×1 at 0.4997 0.2468 0.7473; neighbours 12 O at 2.46–2.98 Å
Sr ×1 at 0.0015 0.2625 0.7533; neighbours 12 O at 2.48–3.08 Å
Sr ×1 at 0.9988 0.7600 0.7578; neighbours 12 O at 2.47–3.01 Å
Sr ×1 at 0.4986 0.7368 0.2478; neighbours 12 O at 2.48–3.07 Å
Ca ×1 at 0.5027 0.2310 0.2369; neighbours 12 O at 2.38–3.09 Å
Ca ×1 at 0.0064 0.2545 0.2469; neighbours 12 O at 2.36–2.91 Å
Ca ×1 at 0.4933 0.7444 0.7501; neighbours 12 O at 2.36–3.02 Å
Ca ×1 at 0.9993 0.7689 0.2528; neighbours 11 O at 2.37–3.06 Å
Fe ×1 at 0.2498 0.9995 0.0017; neighbours 6 O at 1.87–1.90 Å
Fe ×1 at 0.7502 0.9998 0.0011; neighbours 6 O at 1.85–1.91 Å
Co ×1 at 0.2497 0.0006 0.4989; neighbours 6 O at 1.77–2.02 Å
Co ×1 at 0.7498 0.0004 0.4990; neighbours 6 O at 1.77–2.03 Å
Co ×1 at 0.2500 0.4994 0.0035; neighbours 6 O at 1.80–1.97 Å
Co ×1 at 0.7489 0.5004 0.0019; neighbours 6 O at 1.79–2.01 Å
Co ×1 at 0.2504 0.5003 0.4966; neighbours 6 O at 1.79–2.03 Å
Co ×1 at 0.7503 0.5002 0.4954; neighbours 6 O at 1.77–2.07 Å
O ×1 at 0.2707 0.2435 0.9778; neighbours 1 Fe at 1.87 Å, 1 Co at 1.96 Å, 2 Sr at 2.46–2.66 Å, 2 Ca at 2.64–2.86 Å
O ×1 at 0.7306 0.2419 0.9790; neighbours 1 Fe at 1.85 Å, 1 Co at 1.97 Å, 2 Sr at 2.48–2.68 Å, 2 Ca at 2.61–2.91 Å
O ×1 at 0.2540 0.2331 0.5190; neighbours 2 Co at 1.77–2.03 Å, 2 Sr at 2.54–2.62 Å, 2 Ca at 2.79–2.85 Å
O ×1 at 0.7455 0.2671 0.5136; neighbours 2 Co at 1.77–2.03 Å, 2 Sr at 2.58–2.65 Å, 2 Ca at 2.80–2.83 Å
O ×1 at 0.2241 0.7552 0.0359; neighbours 1 Fe at 1.88 Å, 1 Co at 1.97 Å, 2 Ca at 2.37–2.98 Å, 2 Sr at 2.63–2.71 Å
O ×1 at 0.7752 0.7565 0.0327; neighbours 1 Fe at 1.87 Å, 1 Co at 1.97 Å, 2 Ca at 2.38–3.02 Å, 2 Sr at 2.66–2.69 Å
O ×1 at 0.2400 0.7673 0.4749; neighbours 2 Co at 1.78–2.03 Å, 2 Ca at 2.48–2.84 Å, 2 Sr at 2.62–2.82 Å
O ×1 at 0.7610 0.7346 0.4772; neighbours 2 Co at 1.78–2.03 Å, 2 Ca at 2.49–2.90 Å, 2 Sr at 2.64–2.79 Å
O ×1 at 0.2787 0.9696 0.7585; neighbours 1 Fe at 1.88 Å, 1 Co at 2.00 Å, 1 Ca at 2.36 Å, 3 Sr at 2.64–3.06 Å
O ×1 at 0.7183 0.9689 0.7580; neighbours 1 Fe at 1.88 Å, 1 Co at 2.00 Å, 1 Ca at 2.40 Å, 3 Sr at 2.65–3.08 Å
O ×1 at 0.2202 0.0292 0.2438; neighbours 1 Fe at 1.87 Å, 1 Co at 1.96 Å, 3 Ca at 2.36–2.62 Å, 1 Sr at 3.06 Å
O ×1 at 0.7816 0.0300 0.2436; neighbours 1 Fe at 1.87 Å, 1 Co at 1.97 Å, 3 Ca at 2.40–2.61 Å, 1 Sr at 3.07 Å
O ×1 at 0.2230 0.5250 0.7506; neighbours 2 Co at 1.94 Å, 3 Sr at 2.47–2.98 Å, 1 Ca at 2.63 Å
O ×1 at 0.7668 0.5187 0.7667; neighbours 2 Co at 1.80–2.07 Å, 3 Sr at 2.53–2.88 Å, 1 Ca at 2.69 Å
O ×1 at 0.2883 0.4587 0.2490; neighbours 2 Co at 1.91–1.93 Å, 2 Ca at 2.38–2.62 Å, 1 Sr at 2.63 Å
O ×1 at 0.7224 0.4725 0.2337; neighbours 2 Co at 1.79–2.01 Å, 3 Ca at 2.46–3.06 Å, 1 Sr at 2.63 Å
O ×1 at 0.4998 0.9826 0.0322; neighbours 2 Fe at 1.90 Å, 2 Ca at 2.44–2.80 Å, 2 Sr at 2.48–2.95 Å
O ×1 at 0.0002 0.0207 0.9735; neighbours 2 Fe at 1.90 Å, 2 Sr at 2.48–2.57 Å, 2 Ca at 2.73–2.86 Å
O ×1 at 0.5153 0.9986 0.4729; neighbours 2 Co at 1.78–2.01 Å, 2 Ca at 2.52–2.86 Å, 2 Sr at 2.62–2.81 Å
O ×1 at 0.9837 0.0065 0.5219; neighbours 2 Co at 1.77–2.02 Å, 2 Sr at 2.59–2.62 Å, 2 Ca at 2.73–2.82 Å
O ×1 at 0.4861 0.5271 0.9726; neighbours 2 Co at 1.81–2.01 Å, 2 Ca at 2.36–3.02 Å, 2 Sr at 2.63–2.73 Å
O ×1 at 0.0133 0.4787 0.0299; neighbours 2 Co at 1.80–2.01 Å, 2 Ca at 2.37–2.78 Å, 2 Sr at 2.67–2.98 Å
O ×1 at 0.4872 0.5155 0.5274; neighbours 2 Co at 1.81–2.00 Å, 2 Ca at 2.42–3.09 Å, 2 Sr at 2.64–2.71 Å
O ×1 at 0.0148 0.4928 0.4648; neighbours 2 Co at 1.79–2.01 Å, 2 Ca at 2.45–2.65 Å, 2 Sr at 2.81–3.01 Å
Volume 217.6 Å³ per formula unit, formation energy -1.978 eV/atom

GdTl
Space group Pm-3m (No. 221), 2 atoms in the conventional cell
Cell: a = 3.779 Å
Gd ×1 at 0.0000 0.0000 0.0000; neighbours 8 Tl at 3.27 Å, 6 Gd at 3.78 Å
Tl ×1 at 0.5000 0.5000 0.5000; neighbours 8 Gd at 3.27 Å
Volume 54.0 Å³ per formula unit, formation energy -0.527 eV/atom

Na2LiMnCPO7
Space group P2_1/m (No. 11), 26 atoms in the conventional cell
Cell: a = 5.159 Å, b = 6.743 Å, c = 8.737 Å, β = 94.27 °
Na ×4 at 0.7853 0.9951 0.2504; neighbours 7 O at 2.25–2.85 Å
Li ×2 at 0.3799 0.2500 0.3759; neighbours 4 O at 2.01–2.06 Å
Mn ×2 at 0.7025 0.2500 0.8605; neighbours 6 O at 2.08–2.43 Å
P ×2 at 0.2167 0.2500 0.0914; neighbours 4 O at 1.53 Å
C ×2 at 0.2652 0.7500 0.4417; neighbours 3 O at 1.28–1.30 Å
O ×2 at 0.7692 0.2500 0.4149; neighbours 1 C at 1.28 Å, 1 Li at 2.01 Å, 2 Na at 2.25 Å
O ×2 at 0.5006 0.7500 0.3994; neighbours 1 C at 1.30 Å, 1 Li at 2.01 Å, 1 Mn at 2.43 Å, 2 Na at 2.62 Å
O ×2 at 0.0738 0.7500 0.3397; neighbours 1 C at 1.28 Å, 1 Mn at 2.17 Å, 2 Na at 2.32 Å
O ×2 at 0.6784 0.7500 0.0681; neighbours 1 P at 1.53 Å, 1 Mn at 2.11 Å, 2 Na at 2.33 Å
O ×2 at 0.9170 0.2500 0.0720; neighbours 1 P at 1.54 Å, 1 Mn at 2.08 Å, 2 Na at 2.45 Å
O ×4 at 0.3109 0.0691 0.1879; neighbours 1 P at 1.54 Å, 1 Li at 2.06 Å, 1 Mn at 2.19 Å, 2 Na at 2.52–2.85 Å
Volume 151.5 Å³ per formula unit, formation energy -2.294 eV/atom

MgMo3WTe4Se2S2
Space group P1 (No. 1), 13 atoms in the conventional cell
Cell: a = 3.372 Å, b = 3.372 Å, c = 39.105 Å, α = 87.79 °, β = 87.69 °, γ = 60.00 °
Mg ×1 at 0.0923 0.1609 0.3813; neighbours 1 S at 2.63 Å, 1 Se at 2.81 Å
Te ×1 at 0.6409 0.7373 0.7010; neighbours 3 W at 2.69 Å
Te ×1 at 0.5181 0.5912 0.0476; neighbours 3 Mo at 2.69 Å
Te ×1 at 0.4876 0.5639 0.1426; neighbours 3 Mo at 2.69 Å
Te ×1 at 0.6719 0.7645 0.6057; neighbours 3 W at 2.70 Å
Mo ×1 at 0.1696 0.2443 0.0950; neighbours 6 Te at 2.69 Å, 6 Mo at 3.37 Å
Mo ×1 at 0.7231 0.7937 0.4866; neighbours 6 S at 2.45 Å
Mo ×1 at 0.4572 0.5278 0.2675; neighbours 6 Se at 2.54 Å
W ×1 at 0.9897 0.0842 0.6534; neighbours 6 Te at 2.69 Å, 6 W at 3.37 Å
Se ×1 at 0.1104 0.1825 0.3094; neighbours 3 Mo at 2.54 Å, 1 Mg at 2.81 Å
Se ×1 at 0.1373 0.2065 0.2257; neighbours 3 Mo at 2.54 Å
S ×1 at 0.0688 0.1379 0.4486; neighbours 3 Mo at 2.45 Å, 1 Mg at 2.63 Å
S ×1 at 0.0440 0.1162 0.5246; neighbours 3 Mo at 2.45 Å
Volume 384.6 Å³ per formula unit, formation energy -0.429 eV/atom

SiS2
Space group I-42d (No. 122), 12 atoms in the conventional cell
Cell: a = 5.411 Å, c = 8.737 Å
Si ×4 at 0.0000 0.0000 0.0000; neighbours 4 S at 2.13 Å
S ×8 at 0.7274 0.7500 0.6250; neighbours 2 Si at 2.13 Å
Volume 64.0 Å³ per formula unit, formation energy -0.776 eV/atom

SmBr2
Space group Cmce (No. 64), 12 atoms in the conventional cell
Cell: a = 4.597 Å, b = 7.804 Å, c = 12.330 Å
Sm ×4 at 0.5000 0.0000 0.5000; neighbours 6 Br at 3.04 Å
Br ×8 at 0.5000 0.8358 0.1243; neighbours 3 Sm at 3.04 Å
Volume 110.6 Å³ per formula unit, formation energy -2.267 eV/atom

LiVPO5
Space group P-1 (No. 2), 32 atoms in the conventional cell
Cell: a = 5.822 Å, b = 8.583 Å, c = 9.832 Å, α = 115.62 °, β = 90.25 °, γ = 109.50 °
Li ×2 at 0.1565 0.2849 0.6164; neighbours 4 O at 1.82–2.04 Å
Li ×2 at 0.1234 0.2775 0.1187; neighbours 4 O at 1.82–2.02 Å
V ×2 at 0.2047 0.9996 0.2504; neighbours 6 O at 1.68–2.13 Å, 1 V at 2.63 Å
V ×2 at 0.2520 0.0096 0.7535; neighbours 6 O at 1.94–2.04 Å, 1 V at 2.63 Å
P ×2 at 0.6284 0.2751 0.2743; neighbours 4 O at 1.46–1.60 Å
P ×2 at 0.6551 0.2818 0.7761; neighbours 4 O at 1.46–1.59 Å
O ×2 at 0.0710 0.1131 0.3911; neighbours 2 V at 1.68–2.01 Å, 1 Li at 2.00 Å
O ×2 at 0.0474 0.1127 0.8928; neighbours 2 V at 1.71–1.94 Å, 1 Li at 2.00 Å
O ×2 at 0.5689 0.1594 0.3697; neighbours 1 P at 1.60 Å, 2 V at 2.04–2.10 Å
O ×2 at 0.6024 0.1727 0.8753; neighbours 1 P at 1.59 Å, 2 V at 2.04–2.13 Å
O ×2 at 0.7174 0.4785 0.3589; neighbours 1 P at 1.46 Å, 1 Li at 1.82 Å
O ×2 at 0.7629 0.4852 0.8551; neighbours 1 P at 1.46 Å, 1 Li at 1.82 Å
O ×2 at 0.3610 0.1806 0.1765; neighbours 1 P at 1.57 Å, 1 V at 1.95 Å, 1 Li at 2.02 Å
O ×2 at 0.3882 0.1941 0.6812; neighbours 1 P at 1.57 Å, 1 V at 1.95 Å, 1 Li at 1.99 Å
O ×2 at 0.8097 0.1924 0.1826; neighbours 1 P at 1.54 Å, 1 Li at 1.94 Å, 1 V at 2.01 Å
O ×2 at 0.8247 0.1847 0.6776; neighbours 1 P at 1.57 Å, 1 V at 1.96 Å, 1 Li at 2.04 Å
Volume 102.8 Å³ per formula unit, formation energy -2.470 eV/atom

K2Fe2As2O9
Space group Pnma (No. 62), 60 atoms in the conventional cell
Cell: a = 8.502 Å, b = 5.720 Å, c = 17.770 Å
K ×4 at 0.4542 0.7500 0.7656; neighbours 7 O at 2.77–3.12 Å
K ×4 at 0.5946 0.2500 0.6315; neighbours 10 O at 2.50–3.54 Å
Fe ×4 at 0.2156 0.2500 0.0664; neighbours 6 O at 1.92–2.22 Å
Fe ×4 at 0.0000 0.0000 0.5000; neighbours 6 O at 1.92–2.03 Å
As ×4 at 0.3243 0.2500 0.4412; neighbours 4 O at 1.65–1.71 Å
As ×4 at 0.1822 0.2500 0.6485; neighbours 4 O at 1.64–1.72 Å
O ×4 at 0.9556 0.7500 0.4225; neighbours 1 As at 1.72 Å, 2 Fe at 2.02 Å
O ×8 at 0.8009 0.0121 0.8617; neighbours 1 As at 1.70 Å, 1 Fe at 1.97 Å, 2 K at 2.85–3.01 Å
O ×8 at 0.2330 0.4936 0.4757; neighbours 1 As at 1.71 Å, 2 Fe at 2.03–2.22 Å, 1 K at 2.82 Å
O ×4 at 0.9163 0.7500 0.2723; neighbours 1 As at 1.64 Å, 3 K at 2.50–3.07 Å
O ×4 at 0.5075 0.2500 0.4757; neighbours 1 As at 1.67 Å, 1 Fe at 1.92 Å, 3 K at 2.87–3.54 Å
O ×4 at 0.9419 0.2500 0.4337; neighbours 3 Fe at 1.92 Å, 1 K at 3.12 Å
O ×4 at 0.3213 0.2500 0.3483; neighbours 1 As at 1.65 Å, 4 K at 2.77–2.97 Å
Volume 216.1 Å³ per formula unit, formation energy -1.798 eV/atom